Crystal structures (calculated, machine-learned potential, ±0.05 eV per atom)

### ScBi3Mo2O12
Space group C2/c (No. 15), 72 atoms in the conventional cell
Cell: a = 16.941 Å, b = 11.534 Å, c = 5.290 Å, β = 104.50 °
Sc ×4 at 0.0000 0.0896 0.7500; neighbours 6 O at 2.09–2.22 Å
Bi ×8 at 0.6541 0.3813 0.9302; neighbours 8 O at 2.21–2.77 Å
Bi ×4 at 0.0000 0.6622 0.7500; neighbours 6 O at 2.14–2.90 Å
Mo ×8 at 0.8308 0.3718 0.5703; neighbours 4 O at 1.74–1.83 Å
O ×8 at 0.9040 0.4569 0.7775; neighbours 1 Mo at 1.74 Å, 1 Bi at 2.90 Å
O ×8 at 0.5817 0.4766 0.5876; neighbours 2 Sc at 2.11–2.22 Å, 2 Bi at 2.21–2.32 Å
O ×8 at 0.1163 0.7177 0.6223; neighbours 1 Mo at 1.83 Å, 2 Bi at 2.33–2.47 Å
O ×8 at 0.2473 0.5448 0.6346; neighbours 1 Mo at 1.77 Å, 2 Bi at 2.60–2.63 Å
O ×8 at 0.0494 0.7943 0.0288; neighbours 1 Sc at 2.09 Å, 2 Bi at 2.14–2.21 Å
O ×8 at 0.7830 0.2868 0.7650; neighbours 1 Mo at 1.76 Å, 2 Bi at 2.58–2.77 Å
Volume 250.2 Å³ per formula unit, formation energy -36.02 eV per formula unit

---

### Dy6Co2Sn
Space group Immm (No. 71), 36 atoms in the conventional cell
Cell: a = 9.242 Å, b = 9.504 Å, c = 9.993 Å
Dy ×8 at 0.5000 0.2065 0.7372; neighbours 2 Co at 2.71–3.16 Å, 2 Sn at 3.08–3.28 Å, 12 Dy at 3.35–4.74 Å
Dy ×8 at 0.7852 0.1858 0.5000; neighbours 3 Co at 2.89–3.03 Å, 2 Sn at 3.17–3.59 Å, 10 Dy at 3.45–3.97 Å
Dy ×8 at 0.8104 0.0000 0.8238; neighbours 3 Co at 2.73–2.89 Å, 10 Dy at 3.35–3.69 Å, 1 Sn at 3.37 Å
Co ×4 at 0.5000 0.3440 0.5000; neighbours 8 Dy at 2.71–3.03 Å, 1 Co at 2.97 Å, 1 Sn at 3.27 Å
Co ×4 at 0.0000 0.0000 0.6148; neighbours 1 Co at 2.29 Å, 8 Dy at 2.73–3.16 Å
Sn ×2 at 0.5000 0.0000 0.0000; neighbours 12 Dy at 3.28–3.59 Å
Sn ×2 at 0.0000 0.5000 0.0000; neighbours 8 Dy at 3.08–3.17 Å, 2 Co at 3.27 Å
Volume 219.4 Å³ per formula unit, formation energy -3.28 eV per formula unit

---

### NbNi2
Space group Fd-3m (No. 227), 24 atoms in the conventional cell, origin choice 2
Cell: a = 6.752 Å
Nb ×8 at 0.1250 0.1250 0.1250; neighbours 12 Ni at 2.80 Å, 4 Nb at 2.92 Å
Ni ×16 at 0.2500 0.7500 0.0000; neighbours 6 Ni at 2.39 Å, 6 Nb at 2.80 Å
Volume 38.5 Å³ per formula unit, formation energy -0.58 eV per formula unit
Same arrangement of atoms: YNi2, YbIr2, Be2Cu, CeRu2

---

### Sr2Y2Fe2O7
Space group Ima2 (No. 46), 52 atoms in the conventional cell
Cell: a = 23.810 Å, b = 5.621 Å, c = 5.478 Å
Sr ×8 at 0.8575 0.9837 0.0267; neighbours 9 O at 2.51–3.23 Å
Y ×4 at 0.0000 0.5000 0.5002; neighbours 8 O at 2.26–2.79 Å
Y ×4 at 0.7500 0.4562 0.9938; neighbours 4 O at 2.13–2.21 Å
Fe ×8 at 0.9268 0.0026 0.5190; neighbours 5 O at 1.94–2.22 Å
O ×4 at 0.7500 0.0809 0.0926; neighbours 2 Y at 2.18–2.21 Å, 2 Sr at 2.64 Å
O ×8 at 0.9421 0.7870 0.2506; neighbours 2 Fe at 1.94–2.10 Å, 2 Y at 2.28–2.52 Å, 2 Sr at 2.60–2.94 Å
O ×8 at 0.9340 0.2149 0.8029; neighbours 2 Fe at 1.97–1.99 Å, 2 Y at 2.26–2.79 Å, 2 Sr at 2.55–2.91 Å
O ×8 at 0.8350 0.5489 0.0675; neighbours 1 Y at 2.13 Å, 1 Fe at 2.22 Å, 4 Sr at 2.51–3.23 Å
Volume 183.3 Å³ per formula unit, formation energy -36.69 eV per formula unit

---

### MgLa2SbO6
Space group R-3 (No. 148), 30 atoms in the conventional cell
Cell: a = 5.790 Å, c = 13.662 Å
La ×6 at 0.6667 0.3333 0.0794; neighbours 9 O at 2.38–2.94 Å
Mg ×3 at 0.6667 0.3333 0.8333; neighbours 6 O at 2.07 Å
Sb ×3 at 0.0000 0.0000 0.0000; neighbours 6 O at 2.11 Å
O ×18 at 0.9941 0.5864 0.7494; neighbours 1 Mg at 2.07 Å, 1 Sb at 2.11 Å, 3 La at 2.38–2.94 Å
Volume 132.2 Å³ per formula unit, formation energy -28.47 eV per formula unit
Same arrangement of atoms: CaLa2TiO6, CaLa2SnO6, ZnLa2BiO6

---

### MnGaN2
Space group Pbca (No. 61), 64 atoms in the conventional cell
Cell: a = 5.207 Å, b = 10.557 Å, c = 13.660 Å
Mn ×8 at 0.6941 0.9651 0.9394; neighbours 4 N at 1.93–2.01 Å, 2 Mn at 2.63–2.71 Å
Mn ×8 at 0.7783 0.2826 0.8083; neighbours 4 N at 1.97–2.03 Å, 1 Mn at 2.63 Å
Ga ×8 at 0.6564 0.0352 0.6873; neighbours 4 N at 1.92–1.94 Å
Ga ×8 at 0.7869 0.2898 0.5627; neighbours 4 N at 1.92–1.98 Å
N ×8 at 0.6897 0.4674 0.8047; neighbours 2 Ga at 1.93 Å, 2 Mn at 1.94–2.01 Å
N ×8 at 0.6600 0.2895 0.9457; neighbours 2 Ga at 1.92–1.95 Å, 2 Mn at 1.98–2.01 Å
N ×8 at 0.6832 0.4701 0.5711; neighbours 2 Ga at 1.92–1.98 Å, 2 Mn at 1.93–1.97 Å
N ×8 at 0.6446 0.2179 0.6826; neighbours 2 Ga at 1.93–1.95 Å, 2 Mn at 1.97–2.03 Å
Volume 46.9 Å³ per formula unit, formation energy -1.12 eV per formula unit